## Relaxed crystal structures (calculated, machine-learned potential, ±0.7 kcal/mol per atom)

### Na5Bi2C4PO16
Space group F222 (No. 22), 224 atoms in the conventional cell
Cell: a = 14.151 Å, b = 14.439 Å, c = 14.764 Å
Na ×8 at 0.5000 0.8050 0.5000
Na ×8 at 0.5549 0.2500 0.2500
Na ×8 at 0.7500 0.0585 0.2500
Na ×8 at 0.5000 0.0000 0.6945
Na ×8 at 0.3036 0.0000 0.5000
Bi ×16 at 0.3691 0.3734 0.3775
P ×4 at 0.5000 0.0000 0.5000
P ×4 at 0.2500 0.2500 0.7500
C ×16 at 0.9076 0.0884 0.4033
C ×16 at 0.3569 0.8546 0.6636
O ×16 at 0.9174 0.3541 0.7303
O ×16 at 0.9747 0.1498 0.4007
O ×16 at 0.1522 0.0889 0.5331
O ×16 at 0.5621 0.0616 0.4391
O ×16 at 0.9031 0.0261 0.3404
O ×16 at 0.2948 0.9187 0.6597
O ×16 at 0.8147 0.3134 0.3076
O ×16 at 0.6388 0.7910 0.3963
Volume 377.1 Å³ per formula unit, formation energy -1127 kcal/mol

---

### Na4Bi2C4PO16
Space group P1 (No. 1), 54 atoms in the conventional cell
Cell: a = 9.503 Å, b = 9.996 Å, c = 10.052 Å, α = 64.87 °, β = 61.92 °, γ = 62.04 °
Na ×1 at 0.8225 0.2588 0.5722
Na ×1 at 0.1345 0.4720 0.4382
Na ×1 at 0.2327 0.8874 0.5219
Na ×1 at 0.3434 0.2597 0.8335
Na ×1 at 0.4739 0.4128 0.1578
Na ×1 at 0.3487 0.8627 0.1953
Na ×1 at 0.8032 0.2987 0.2653
Na ×1 at 0.8091 0.5807 0.3173
Bi ×1 at 0.8358 0.8983 0.3839
Bi ×1 at 0.4221 0.8237 0.8378
Bi ×1 at 0.8514 0.8953 0.9228
Bi ×1 at 0.8806 0.3672 0.8436
P ×1 at 0.4553 0.5269 0.4629
P ×1 at 0.1823 0.2423 0.2504
C ×1 at 0.1282 0.1307 0.6960
C ×1 at 0.9926 0.6818 0.6798
C ×1 at 0.1109 0.0612 0.0650
C ×1 at 0.1372 0.7061 0.0876
C ×1 at 0.6923 0.0400 0.6253
C ×1 at 0.7029 0.5942 0.6352
C ×1 at 0.6937 0.1017 0.1458
C ×1 at 0.6850 0.6545 0.0388
O ×1 at 0.9735 0.1287 0.7549
O ×1 at 0.4224 0.7011 0.3985
O ×1 at 0.2544 0.0188 0.6505
O ×1 at 0.0082 0.6949 0.5423
O ×1 at 0.0077 0.2006 0.0448
O ×1 at 0.0044 0.7903 0.7082
O ×1 at 0.6379 0.4357 0.4517
O ×1 at 0.3931 0.4639 0.3931
O ×1 at 0.6211 0.5873 0.7841
O ×1 at 0.0958 0.7924 0.9605
O ×1 at 0.9630 0.5631 0.7941
O ×1 at 0.3326 0.4851 0.6343
O ×1 at 0.0726 0.9507 0.1856
O ×1 at 0.2960 0.6678 0.0660
O ×1 at 0.1418 0.2580 0.6896
O ×1 at 0.8139 0.0670 0.4937
O ×1 at 0.0343 0.6661 0.2179
O ×1 at 0.6813 0.5199 0.0758
O ×1 at 0.6336 0.9395 0.6371
O ×1 at 0.6557 0.7081 0.5306
O ×1 at 0.2466 0.3168 0.0697
O ×1 at 0.6634 0.2022 0.0264
O ×1 at 0.6410 0.1038 0.7307
O ×1 at 0.2639 0.0275 0.9645
O ×1 at 0.2888 0.2919 0.2860
O ×1 at 0.9948 0.3239 0.3229
O ×1 at 0.7461 0.9503 0.1608
O ×1 at 0.8396 0.4738 0.6052
O ×1 at 0.6822 0.1378 0.2609
O ×1 at 0.5854 0.7811 0.9706
O ×1 at 0.2287 0.0672 0.2913
O ×1 at 0.7878 0.6782 0.0714
Volume 359.1 Å³ per formula unit, formation energy -1069 kcal/mol

---

### Na5Bi2C4PO16
Space group Fdd2 (No. 43), 224 atoms in the conventional cell
Cell: a = 13.270 Å, b = 16.123 Å, c = 14.082 Å
Na ×16 at 0.8976 0.6799 0.0648
Na ×16 at 0.9519 0.7135 0.8452
Na ×8 at 0.7500 0.7500 0.6642
Bi ×16 at 0.0826 0.8715 0.9983
P ×8 at 0.7500 0.7500 0.8705
C ×16 at 0.6314 0.8441 0.2939
C ×16 at 0.1432 0.6828 0.9797
O ×16 at 0.9367 0.8423 0.0699
O ×16 at 0.6613 0.8011 0.2239
O ×16 at 0.5236 0.9119 0.7656
O ×16 at 0.6763 0.7032 0.8041
O ×16 at 0.5551 0.8254 0.3443
O ×16 at 0.3938 0.8501 0.9046
O ×16 at 0.8117 0.6896 0.9313
O ×16 at 0.4130 0.7616 0.0238
Volume 376.6 Å³ per formula unit, formation energy -1150 kcal/mol